Crystal structures (computed, from a machine-learned potential, ±0.03 eV per atom)

Ca4Nb6O21
Space group P1 (No. 1), 31 atoms in the conventional cell
Cell: a = 5.407 Å, b = 5.436 Å, c = 12.138 Å, α = 87.19 °, β = 86.03 °, γ = 89.54 °
Ca ×1 at 0.4812 0.4587 0.1845
Ca ×1 at 0.0190 0.0014 0.1805
Ca ×1 at 0.5632 0.5239 0.8186
Ca ×1 at 0.0434 0.0046 0.8260
Nb ×1 at 0.9531 0.4823 0.3452
Nb ×1 at 0.4619 0.9579 0.3642
Nb ×1 at 0.0928 0.5290 0.6425
Nb ×1 at 0.5767 0.0340 0.6633
Nb ×1 at 0.0329 0.4941 0.0006
Nb ×1 at 0.5322 0.9854 0.0058
O ×1 at 0.7540 0.7229 0.4269
O ×1 at 0.2006 0.8474 0.4951
O ×1 at 0.0094 0.4039 0.5036
O ×1 at 0.5371 0.0751 0.5157
O ×1 at 0.0426 0.4417 0.1640
O ×1 at 0.4649 0.0398 0.1573
O ×1 at 0.9909 0.5555 0.8490
O ×1 at 0.5823 0.9665 0.8450
O ×1 at 0.8434 0.1773 0.0025
O ×1 at 0.2030 0.8157 0.0055
O ×1 at 0.6978 0.6757 0.0307
O ×1 at 0.3399 0.3164 0.9744
O ×1 at 0.7359 0.2198 0.3176
O ×1 at 0.2388 0.7148 0.3054
O ×1 at 0.7302 0.7326 0.2654
O ×1 at 0.2411 0.2108 0.3344
O ×1 at 0.3125 0.7761 0.7018
O ×1 at 0.8164 0.2769 0.6976
O ×1 at 0.3037 0.2755 0.7143
O ×1 at 0.8199 0.7718 0.6652
O ×1 at 0.3792 0.5125 0.5245
Volume 355.5 Å³ per formula unit, formation energy -83.93 eV per formula unit

Ca2Nb2O7
Space group P2_1 (No. 4), 44 atoms in the conventional cell
Cell: a = 7.657 Å, b = 5.464 Å, c = 13.332 Å, β = 98.36 °
Ca ×2 at 0.7293 0.2631 0.4126
Ca ×2 at 0.6401 0.8479 0.0675
Ca ×2 at 0.2175 0.2505 0.3778
Ca ×2 at 0.1429 0.7756 0.1041
Nb ×2 at 0.9743 0.7623 0.3823
Nb ×2 at 0.9119 0.2876 0.1740
Nb ×2 at 0.4672 0.7633 0.3841
Nb ×2 at 0.4214 0.2836 0.1767
O ×2 at 0.5723 0.0536 0.9043
O ×2 at 0.5180 0.9431 0.6803
O ×2 at 0.8269 0.8530 0.8021
O ×2 at 0.7715 0.1628 0.5866
O ×2 at 0.6353 0.5630 0.9274
O ×2 at 0.6177 0.4552 0.7252
O ×2 at 0.5483 0.5340 0.5202
O ×2 at 0.1340 0.0785 0.8856
O ×2 at 0.0373 0.0323 0.4787
O ×2 at 0.0035 0.9522 0.2719
O ×2 at 0.9118 0.0832 0.0614
O ×2 at 0.7223 0.8267 0.3899
O ×2 at 0.6731 0.1788 0.1960
O ×2 at 0.9292 0.4401 0.3216
Volume 138.0 Å³ per formula unit, formation energy -35.20 eV per formula unit

CaNb2O4
Space group Pbcm (No. 57), 28 atoms in the conventional cell
Cell: a = 5.034 Å, b = 11.852 Å, c = 5.814 Å
Ca ×4 at 0.1919 0.0036 0.2500
Nb ×4 at 0.3442 0.2500 0.0000
Nb ×4 at 0.1592 0.7537 0.7500
O ×4 at 0.4867 0.6435 0.7500
O ×4 at 0.4930 0.8600 0.7500
O ×8 at 0.0079 0.1379 0.9955
Volume 86.7 Å³ per formula unit, formation energy -20.46 eV per formula unit

Ca2Nb2O7
Space group Cc (No. 9), 44 atoms in the conventional cell
Cell: a = 10.404 Å, b = 10.403 Å, c = 7.362 Å, β = 134.95 °
Ca ×4 at 0.3786 0.2451 0.7515
Ca ×4 at 0.1214 0.0009 0.7486
Nb ×4 at 0.8661 0.2657 0.7435
Nb ×4 at 0.1420 0.4963 0.7567
O ×4 at 0.6237 0.3750 0.0001
O ×4 at 0.9316 0.3763 0.6145
O ×4 at 0.9313 0.3768 0.0015
O ×4 at 0.1207 0.1821 0.9971
O ×4 at 0.1243 0.5679 0.9984
O ×4 at 0.3177 0.3738 0.0026
O ×4 at 0.3177 0.3742 0.3853
Volume 141.0 Å³ per formula unit, formation energy -34.72 eV per formula unit

CaNb2P2O11
Space group C2/c (No. 15), 64 atoms in the conventional cell
Cell: a = 14.891 Å, b = 10.744 Å, c = 5.193 Å, β = 93.73 °
Ca ×4 at 0.5000 0.1060 0.2500
Nb ×8 at 0.8751 0.8807 0.2555
P ×8 at 0.6480 0.8331 0.2489
O ×8 at 0.6503 0.2766 0.5571
O ×8 at 0.8886 0.9739 0.5773
O ×8 at 0.3806 0.2136 0.4892
O ×4 at 0.5000 0.3328 0.2500
O ×8 at 0.7442 0.1148 0.7879
O ×8 at 0.4159 0.9302 0.3652
Volume 207.3 Å³ per formula unit, formation energy -46.27 eV per formula unit

CaNb5P9O36
Space group P3c1 (No. 158), 102 atoms in the conventional cell
Cell: a = 8.676 Å, c = 22.256 Å
Ca ×2 at 0.0000 0.0000 0.7009
Nb ×2 at 0.3333 0.6667 0.3609
Nb ×2 at 0.3333 0.6667 0.6426
Nb ×2 at 0.0000 0.0000 0.9773
Nb ×2 at 0.6667 0.3333 0.0213
Nb ×2 at 0.6667 0.3333 0.3029
P ×6 at 0.5980 0.6549 0.2526
P ×6 at 0.2840 0.0025 0.5842
P ×6 at 0.9473 0.3252 0.9138
O ×6 at 0.4803 0.6185 0.3088
O ×6 at 0.1319 0.6126 0.6962
O ×6 at 0.2283 0.0641 0.6367
O ×6 at 0.8010 0.9645 0.0278
O ×6 at 0.8632 0.3626 0.9675
O ×6 at 0.4689 0.3104 0.3575
O ×6 at 0.3318 0.4744 0.4092
O ×6 at 0.2935 0.8306 0.5940
O ×6 at 0.0825 0.8349 0.7546
O ×6 at 0.9491 0.1518 0.9248
O ×6 at 0.6745 0.1489 0.0647
O ×6 at 0.6470 0.5048 0.2557
Volume 725.5 Å³ per formula unit, formation energy -136.74 eV per formula unit

CaNbPS2O12
Space group Cc (No. 9), 204 atoms in the conventional cell
Cell: a = 15.182 Å, b = 8.743 Å, c = 23.174 Å, β = 90.51 °
Ca ×4 at 0.0030 0.0007 0.3645
Ca ×4 at 0.1666 0.5028 0.6969
Ca ×4 at 0.3313 0.0038 0.0312
Nb ×4 at 0.0060 0.0065 0.6499
Nb ×4 at 0.1629 0.5069 0.9832
Nb ×4 at 0.3344 0.9950 0.3167
P ×4 at 0.1485 0.1115 0.2521
P ×4 at 0.1506 0.2215 0.5850
P ×4 at 0.4784 0.1127 0.9185
S ×4 at 0.4779 0.2204 0.2492
S ×4 at 0.3732 0.6626 0.2497
S ×4 at 0.0385 0.6699 0.5817
S ×4 at 0.3155 0.6037 0.5835
S ×4 at 0.3126 0.7252 0.9154
S ×4 at 0.2058 0.1731 0.9163
O ×4 at 0.0136 0.8024 0.2971
O ×4 at 0.3961 0.5657 0.2971
O ×4 at 0.0870 0.1131 0.3005
O ×4 at 0.4524 0.6715 0.7008
O ×4 at 0.1028 0.9850 0.6997
O ×4 at 0.4382 0.3488 0.7019
O ×4 at 0.1805 0.3122 0.6346
O ×4 at 0.0601 0.5728 0.6292
O ×4 at 0.2546 0.6190 0.6299
O ×4 at 0.1268 0.6657 0.0321
O ×4 at 0.2752 0.4860 0.0346
O ×4 at 0.1068 0.3446 0.0347
O ×4 at 0.3440 0.8070 0.9646
O ×4 at 0.2254 0.0676 0.9617
O ×4 at 0.4201 0.1094 0.9687
O ×4 at 0.2866 0.1669 0.3671
O ×4 at 0.4360 0.9827 0.3668
O ×4 at 0.2726 0.8440 0.3683
O ×4 at 0.3727 0.3870 0.3941
O ×4 at 0.0099 0.2375 0.3982
O ×4 at 0.1185 0.8422 0.3928
O ×4 at 0.0562 0.1496 0.6007
O ×4 at 0.0463 0.8353 0.6003
O ×4 at 0.3929 0.5076 0.6031
O ×4 at 0.0339 0.3980 0.7276
O ×4 at 0.1791 0.7417 0.7282
O ×4 at 0.2850 0.3595 0.7290
O ×4 at 0.2269 0.6469 0.9305
O ×4 at 0.2189 0.3342 0.9370
O ×4 at 0.0650 0.5124 0.9353
O ×4 at 0.2065 0.9037 0.0637
O ×4 at 0.3479 0.2522 0.0630
O ×4 at 0.4521 0.8538 0.0583
O ×4 at 0.3907 0.1495 0.2659
O ×4 at 0.3814 0.8289 0.2695
O ×4 at 0.2319 0.0111 0.2694
Volume 256.3 Å³ per formula unit, formation energy -38.27 eV per formula unit

Ca2Nb4P6S3O36
Space group P3c1 (No. 158), 102 atoms in the conventional cell
Cell: a = 8.807 Å, c = 21.428 Å
Ca ×2 at 0.0000 0.0000 0.3790
Ca ×2 at 0.6667 0.3333 0.7034
Nb ×2 at 0.0000 0.0000 0.6336
Nb ×2 at 0.6667 0.3333 0.9719
Nb ×2 at 0.3333 0.6667 0.0275
Nb ×2 at 0.3333 0.6667 0.3054
P ×6 at 0.9548 0.3350 0.5839
P ×6 at 0.5928 0.6433 0.9180
S ×6 at 0.2503 0.9655 0.2504
O ×6 at 0.1364 0.9269 0.3026
O ×6 at 0.7946 0.9466 0.6909
O ×6 at 0.8927 0.3766 0.6414
O ×6 at 0.4762 0.3210 0.0258
O ×6 at 0.4605 0.5971 0.9707
O ×6 at 0.1347 0.6242 0.3558
O ×6 at 0.0685 0.8173 0.4261
O ×6 at 0.9499 0.1538 0.5876
O ×6 at 0.7265 0.1336 0.7528
O ×6 at 0.6375 0.4941 0.9180
O ×6 at 0.3149 0.4677 0.0730
O ×6 at 0.2986 0.8236 0.2461
Volume 719.7 Å³ per formula unit, formation energy -126.07 eV per formula unit